## Crystal structure (calculated, machine-learned potential, ±0.03 eV per atom)

Sr3Co3O8
Space group C2/m (No. 12), 56 atoms in the conventional cell
Cell: a = 7.791 Å, b = 7.778 Å, c = 11.764 Å, β = 108.42 °
Sr ×4 at 0.2500 0.2500 0.5000; neighbours 10 O at 2.53–2.76 Å
Sr ×8 at 0.0875 0.7435 0.1726; neighbours 11 O at 2.53–3.04 Å
Co ×4 at 0.0869 0.5000 0.6636; neighbours 6 O at 1.83–2.10 Å
Co ×4 at 0.7640 0.5000 0.0044; neighbours 5 O at 1.81–1.95 Å
Co ×4 at 0.5857 0.5000 0.6790; neighbours 5 O at 1.81–1.94 Å
O ×2 at 0.0000 0.5000 0.5000; neighbours 2 Co at 1.83 Å, 4 Sr at 2.75 Å
O ×4 at 0.7500 0.2500 0.0000; neighbours 2 Co at 1.95 Å, 4 Sr at 2.71–2.77 Å
O ×8 at 0.9189 0.2301 0.3418; neighbours 2 Co at 1.81–2.10 Å, 4 Sr at 2.60–2.72 Å
O ×4 at 0.6662 0.5000 0.3554; neighbours 2 Co at 1.87–2.00 Å, 4 Sr at 2.53–2.85 Å
O ×4 at 0.1680 0.5000 0.3251; neighbours 2 Co at 1.93–2.03 Å, 4 Sr at 2.55–2.76 Å
O ×2 at 0.0000 0.5000 0.0000; neighbours 2 Co at 1.86 Å, 4 Sr at 2.70 Å
O ×4 at 0.8067 0.5000 0.1682; neighbours 2 Co at 1.85–1.89 Å, 4 Sr at 2.64–2.88 Å
O ×4 at 0.3795 0.5000 0.1499; neighbours 2 Co at 1.81–1.94 Å, 4 Sr at 2.53–3.04 Å
Volume 169.1 Å³ per formula unit, formation energy -28.18 eV per formula unit

---

## Crystal structures (±0.07 eV per atom)

K2HgTe
Space group Fm-3m (No. 225), 16 atoms in the conventional cell
Cell: a = 8.187 Å
K ×8; neighbours 4 Te at 3.54 Å, 4 Hg at 3.54 Å, 6 K at 4.09 Å
Hg ×4; neighbours 8 K at 3.54 Å
Te ×4; neighbours 8 K at 3.54 Å
Volume 137.2 Å³ per formula unit, formation energy -3.42 eV per formula unit

Li2Co2Si2O7
Space group Ama2 (No. 40), 52 atoms in the conventional cell
Cell: a = 13.242 Å, b = 9.561 Å, c = 4.861 Å
Li ×4; neighbours 4 O at 2.10–2.27 Å
Li ×4; neighbours 5 O at 2.05–2.36 Å
Co ×8; neighbours 4 O at 1.91–1.99 Å
Si ×8; neighbours 4 O at 1.61–1.65 Å
O ×4; neighbours 2 Si at 1.65 Å, 1 Li at 2.14 Å
O ×8; neighbours 1 Si at 1.61 Å, 1 Co at 1.98 Å, 2 Li at 2.05–2.27 Å
O ×8; neighbours 1 Si at 1.61 Å, 1 Co at 1.91 Å, 2 Li at 2.10–2.36 Å
O ×8; neighbours 1 Si at 1.63 Å, 2 Co at 1.97–1.99 Å
Volume 153.9 Å³ per formula unit, formation energy -30.87 eV per formula unit

BaSr2P2O8
Space group R-3m (No. 166), 39 atoms in the conventional cell
Cell: a = 5.414 Å, c = 20.125 Å
Ba ×3; neighbours 12 O at 2.67–3.13 Å
Sr ×6; neighbours 10 O at 2.54–2.75 Å
P ×6; neighbours 4 O at 1.54 Å
O ×6; neighbours 1 P at 1.54 Å, 1 Sr at 2.54 Å, 3 Ba at 3.13 Å
O ×18; neighbours 1 P at 1.54 Å, 1 Ba at 2.67 Å, 3 Sr at 2.69–2.75 Å
Volume 170.3 Å³ per formula unit, formation energy -42.62 eV per formula unit

U2Fe2Sn
Space group P4/mbm (No. 127), 10 atoms in the conventional cell
Cell: a = 7.317 Å, c = 3.390 Å
U ×4; neighbours 6 Fe at 2.65–2.80 Å, 4 Sn at 3.20 Å, 9 U at 3.39–4.87 Å
Fe ×4; neighbours 6 U at 2.65–2.80 Å, 3 Fe at 2.76–3.39 Å, 2 Sn at 2.85 Å
Sn ×2; neighbours 4 Fe at 2.85 Å, 8 U at 3.20 Å, 2 Sn at 3.39 Å
Volume 90.7 Å³ per formula unit, formation energy -0.89 eV per formula unit

Ca2MgC3O9
Space group P31c (No. 159), 30 atoms in the conventional cell
Cell: a = 4.826 Å, c = 16.549 Å
Ca ×2; neighbours 6 O at 2.35–2.40 Å
Ca ×2; neighbours 6 O at 2.34–2.38 Å
Mg ×2; neighbours 6 O at 2.07 Å
C ×2; neighbours 3 O at 1.28 Å
C ×2; neighbours 3 O at 1.28 Å
C ×2; neighbours 3 O at 1.28 Å
O ×6; neighbours 1 C at 1.28 Å, 2 Ca at 2.34 Å
O ×6; neighbours 1 C at 1.28 Å, 1 Mg at 2.07 Å, 1 Ca at 2.38 Å
O ×6; neighbours 1 C at 1.28 Å, 1 Mg at 2.08 Å, 1 Ca at 2.40 Å
Volume 166.9 Å³ per formula unit, formation energy -36.80 eV per formula unit

LiTiCPO7
Space group P2_1 (No. 4), 22 atoms in the conventional cell
Cell: a = 5.586 Å, b = 6.264 Å, c = 8.221 Å, β = 93.89 °
Li ×2; neighbours 4 O at 1.91–2.08 Å
Ti ×2; neighbours 6 O at 1.89–2.00 Å, 1 C at 2.43 Å
P ×2; neighbours 4 O at 1.52–1.53 Å
C ×2; neighbours 3 O at 1.21–1.33 Å, 1 Ti at 2.43 Å
O ×2; neighbours 1 P at 1.52 Å, 1 Ti at 1.91 Å
O ×2; neighbours 1 C at 1.31 Å, 1 Li at 1.94 Å, 1 Ti at 2.00 Å
O ×2; neighbours 1 C at 1.33 Å, 1 Li at 1.91 Å, 1 Ti at 1.97 Å
O ×2; neighbours 1 P at 1.52 Å, 1 Ti at 1.90 Å
O ×2; neighbours 1 P at 1.53 Å, 1 Ti at 1.97 Å, 1 Li at 2.08 Å
O ×2; neighbours 1 P at 1.53 Å, 1 Ti at 1.89 Å
O ×2; neighbours 1 C at 1.21 Å, 1 Li at 1.91 Å
Volume 143.5 Å³ per formula unit, formation energy -26.80 eV per formula unit

Er5Ru19P12
Space group P-62m (No. 189), 36 atoms in the conventional cell
Cell: a = 12.403 Å, c = 3.926 Å
Er ×3; neighbours 6 P at 3.01–3.04 Å, 10 Ru at 3.01–3.31 Å, 4 Er at 3.93–3.96 Å
Er ×2; neighbours 6 P at 2.94 Å, 12 Ru at 3.10–3.65 Å, 2 Er at 3.93 Å
P ×3; neighbours 5 Ru at 2.28–2.35 Å, 4 Er at 3.01 Å
P ×6; neighbours 7 Ru at 2.27–2.76 Å, 2 Er at 2.94 Å
P ×3; neighbours 7 Ru at 2.27–2.48 Å, 2 Er at 3.04 Å
Ru ×3; neighbours 5 P at 2.27–2.76 Å, 8 Ru at 2.80–2.86 Å, 2 Er at 3.65 Å
Ru ×3; neighbours 4 P at 2.29–2.32 Å, 6 Ru at 2.79–2.81 Å, 2 Er at 3.08 Å
Ru ×6; neighbours 4 P at 2.35–2.38 Å, 5 Ru at 2.78–2.80 Å, 3 Er at 3.10 Å
Ru ×6; neighbours 4 P at 2.27–2.48 Å, 5 Ru at 2.71–2.86 Å, 3 Er at 3.10–3.31 Å
Ru ×1; neighbours 3 P at 2.28 Å, 6 Er at 3.01 Å
Volume 523.1 Å³ per formula unit, formation energy -31.24 eV per formula unit

Na8ThUMo8O32
Space group I-4 (No. 82), 100 atoms in the conventional cell
Cell: a = 11.324 Å, c = 11.773 Å
Na ×8; neighbours 6 O at 2.34–2.46 Å
Na ×8; neighbours 6 O at 2.34–2.46 Å
Th ×2; neighbours 8 O at 2.39 Å
U ×2; neighbours 8 O at 2.35 Å
Mo ×8; neighbours 4 O at 1.73–1.82 Å
Mo ×8; neighbours 4 O at 1.73–1.82 Å
O ×8; neighbours 1 Mo at 1.80 Å, 1 U at 2.36 Å, 1 Na at 2.44 Å
O ×8; neighbours 1 Mo at 1.80 Å, 1 Th at 2.40 Å, 1 Na at 2.45 Å
O ×8; neighbours 1 Mo at 1.74 Å, 2 Na at 2.34–2.46 Å
O ×8; neighbours 1 Mo at 1.74 Å, 2 Na at 2.34–2.46 Å
O ×8; neighbours 1 Mo at 1.82 Å, 1 Th at 2.39 Å, 1 Na at 2.44 Å
O ×8; neighbours 1 Mo at 1.82 Å, 1 U at 2.35 Å, 1 Na at 2.44 Å
O ×8; neighbours 1 Mo at 1.73 Å, 2 Na at 2.36–2.42 Å
O ×8; neighbours 1 Mo at 1.73 Å, 2 Na at 2.35–2.44 Å
Volume 754.9 Å³ per formula unit, formation energy -118.29 eV per formula unit